Cs2KAX6, space group Fm-3m: formation energy in kcal/mol (computed, ±0.7 kcal/mol per atom)

A \ X  F     Cl    Br    I
As     -617  -395        -250
Sb     -637  -414  -343  -265
Bi     -636  -419  -349


Cs2KAX6, space group Fm-3m: lattice parameter a in Å (±0.7%)

A \ X,Cl,Br,I
Al,10.50,11.09,11.98
Ga,,11.13,12.03
Tl,10.91,11.47,12.34


Cs2ATlX6, space group Fm-3m: distance from A to its nearest neighbours in Å

| A \ X | Cl | Br | I |
| --- | --- | --- | --- |
| Li | 2.57 |  |  |
| K | 2.91 | 3.04 | 3.25 |
| Rb | 3.01 | 3.14 | 3.35 |


A2XCl5, space group Pnma: lattice parameter a in Å

A \ X  La     Ce     Pr     Nd     Sm     Eu     Gd
K      12.59  12.57  12.56  12.56  12.53  12.53  12.52
Rb     12.99  12.95  12.93  12.93  12.92  12.91  12.92
Cs     13.54         13.52


A2LiXCl6, space group Fm-3m: lattice parameter a in Å

| A \ X | La | Pr | Dy |
| --- | --- | --- | --- |
| K |  | 10.35 | 10.18 |
| Rb | 10.49 | 10.40 | 10.24 |
| Cs | 10.58 |  | 10.36 |


A2LiXCl6, space group Fm-3m: distance from A to its nearest neighbours in Å

| A \ X | Ce | Nd | Sm | Eu | Gd | Tb | Er | Tm | Lu |
| --- | --- | --- | --- | --- | --- | --- | --- | --- | --- |
| K | 3.68 | 3.65 | 3.63 | 3.63 | 3.62 | 3.61 | 3.59 | 3.58 | 3.56 |
| Rb | 3.69 | 3.67 | 3.65 | 3.65 | 3.64 | 3.63 | 3.61 | 3.60 |  |
| Cs |  |  |  |  |  | 3.67 | 3.65 | 3.65 | 3.63 |